Crystal structures (computed, from a machine-learned potential, ±0.7 kcal/mol per atom)

Mg2LaTi3S8
Space group R-3m (No. 166), 42 atoms in the conventional cell
Cell: a = 7.351 Å, c = 19.228 Å
La ×3 at 0.6667 0.3333 0.8333; neighbours 6 S at 2.80 Å
Mg ×6 at 0.0000 0.0000 0.8715; neighbours 4 S at 2.44–2.50 Å
Ti ×9 at 0.5000 0.0000 0.0000; neighbours 6 S at 2.49–2.56 Å
S ×6 at 0.0000 0.0000 0.7414; neighbours 1 Mg at 2.50 Å, 3 Ti at 2.56 Å
S ×18 at 0.5028 0.0057 0.7362; neighbours 1 Mg at 2.44 Å, 2 Ti at 2.49 Å, 1 La at 2.80 Å
Volume 300.0 Å³ per formula unit, formation energy -529 kcal/mol

LiSr4Mn2Ga2O11
Space group P1 (No. 1), 20 atoms in the conventional cell
Cell: a = 5.647 Å, b = 5.785 Å, c = 8.458 Å, α = 108.19 °, β = 106.62 °, γ = 95.68 °
Sr ×1 at 0.3635 0.8026 0.7391; neighbours 10 O at 2.42–3.38 Å
Sr ×1 at 0.8063 0.3931 0.7146; neighbours 10 O at 2.39–3.35 Å
Sr ×1 at 0.1340 0.6595 0.2724; neighbours 11 O at 2.48–3.35 Å
Sr ×1 at 0.6143 0.1205 0.2565; neighbours 11 O at 2.51–3.22 Å
Li ×1 at 0.1772 0.1835 0.7678; neighbours 3 O at 1.75–1.79 Å
Mn ×1 at 0.7380 0.7602 0.5054; neighbours 6 O at 1.81–2.41 Å
Mn ×1 at 0.2344 0.2441 0.4912; neighbours 6 O at 1.85–2.09 Å
Ga ×1 at 0.5209 0.4909 0.0274; neighbours 5 O at 1.81–2.24 Å
Ga ×1 at 0.9911 0.0845 0.0038; neighbours 4 O at 1.83–1.91 Å
O ×1 at 0.8318 0.8507 0.7756; neighbours 1 Ga at 1.87 Å, 1 Mn at 2.07 Å, 4 Sr at 2.51–3.35 Å
O ×1 at 0.3917 0.3860 0.7336; neighbours 1 Li at 1.75 Å, 1 Mn at 1.85 Å, 1 Ga at 2.24 Å, 4 Sr at 2.39–3.38 Å
O ×1 at 0.6850 0.6495 0.2704; neighbours 1 Mn at 1.81 Å, 1 Ga at 1.87 Å, 4 Sr at 2.53–3.12 Å
O ×1 at 0.0454 0.0604 0.2211; neighbours 1 Ga at 1.83 Å, 1 Mn at 2.09 Å, 4 Sr at 2.56–3.32 Å
O ×1 at 0.4705 0.4840 0.4676; neighbours 2 Mn at 1.92–1.97 Å, 4 Sr at 2.62–2.72 Å
O ×1 at 0.0159 0.0104 0.5428; neighbours 1 Li at 1.76 Å, 2 Mn at 1.91–1.97 Å, 4 Sr at 2.81–3.09 Å
O ×1 at 0.4738 0.0183 0.4880; neighbours 2 Mn at 1.97–2.22 Å, 4 Sr at 2.48–2.95 Å
O ×1 at 0.0104 0.4639 0.4992; neighbours 2 Mn at 1.88–2.41 Å, 4 Sr at 2.52–2.72 Å
O ×1 at 0.2986 0.2044 0.9926; neighbours 1 Li at 1.79 Å, 2 Ga at 1.84–1.87 Å, 3 Sr at 2.64–3.35 Å
O ×1 at 0.8032 0.3411 0.9973; neighbours 2 Ga at 1.91–1.93 Å, 3 Sr at 2.51–3.22 Å
O ×1 at 0.3461 0.7330 0.0070; neighbours 1 Ga at 1.81 Å, 4 Sr at 2.45–3.28 Å
Volume 246.1 Å³ per formula unit, formation energy -1149 kcal/mol